## Lowest-energy products of mixtures of solids, 0 K (calculated, machine-learned potential)

5 HfTe2 + 5 Pu -> Hf5Te4 + Pu2Te3 + 3 PuTe
Formation energies (kJ/mol): HfTe2 -286.63; Pu 0.00; Hf5Te4 -699.57; Pu2Te3 -698.20; PuTe -278.92.
ΔE = 1×(-699.57) + 1×(-698.20) + 3×(-278.92) − 5×(-286.63) − 5×(0.00) ≈ -801 ± 70 kJ/mol

TiCl4 + LuCl3: no products of lower energy found

TcS2 + Cu: no products of lower energy found

* * *

WBr6 + BBr3: no products of lower energy found
NdN + Eu: no products of lower energy found
TlCl3 + In ⟶ TlInCl3   −251 ± 10 kJ/mol
4 AgI + Zr ⟶ 4 Ag + ZrI4   −249 ± 17 kJ/mol
SbBr3 + EuBr3: no products of lower energy found
Pr2O3 + Ta: no products of lower energy found
2 SmF3 + 3 Ba ⟶ 2 Sm + 3 BaF2   −256 ± 20 kJ/mol
P3N5 + 8 Tb ⟶ 5 TbN + 3 TbP   −2559 ± 130 kJ/mol
Li3N + La ⟶ 3 Li + LaN   −104 ± 40 kJ/mol
3 MnF4 + 2 Mo ⟶ 3 MnF2 + 2 MoF3   −1118 ± 30 kJ/mol